## Relaxed crystal structures (computed, ±0.03 eV per atom)

### CoYW2O8
Space group P-1 (No. 2), 12 atoms in the conventional cell
Cell: a = 4.941 Å, b = 5.875 Å, c = 5.902 Å, α = 69.60 °, β = 68.24 °, γ = 89.68 °
Y ×1 at 0.5000 0.0000 0.0000
Co ×1 at 0.0000 0.5000 0.0000
W ×2 at 0.7403 0.6719 0.5240
O ×2 at 0.7176 0.9460 0.2803
O ×2 at 0.7699 0.7709 0.7709
O ×2 at 0.6526 0.4768 0.2998
O ×2 at 0.8520 0.3285 0.7052
Volume 147.6 Å³ per formula unit, formation energy -28.53 eV per formula unit

### CoYW2O8
Space group P2 (No. 3), 24 atoms in the conventional cell
Cell: a = 5.041 Å, b = 5.603 Å, c = 9.928 Å, β = 95.20 °
Y ×1 at 0.0000 0.2918 0.0000
Y ×1 at 0.5000 0.7094 0.5000
Co ×1 at 0.5000 0.6772 0.0000
Co ×1 at 0.0000 0.2887 0.5000
W ×2 at 0.0042 0.8214 0.2410
W ×2 at 0.4997 0.1845 0.2588
O ×2 at 0.1508 0.6292 0.8889
O ×2 at 0.3381 0.3798 0.6085
O ×2 at 0.2252 0.0717 0.3703
O ×2 at 0.2834 0.9234 0.1347
O ×2 at 0.6250 0.4010 0.8704
O ×2 at 0.8589 0.6016 0.6396
O ×2 at 0.1937 0.1137 0.8426
O ×2 at 0.2906 0.8908 0.6556
Volume 139.6 Å³ per formula unit, formation energy -29.14 eV per formula unit

### CoYO3
Space group P6_3cm (No. 185), 30 atoms in the conventional cell
Cell: a = 6.060 Å, c = 11.424 Å
Y ×4 at 0.3333 0.6667 0.7322
Y ×2 at 0.0000 0.0000 0.2758
Co ×6 at 0.0000 0.3343 0.0001
O ×4 at 0.3333 0.6667 0.5207
O ×2 at 0.0000 0.0000 0.4809
O ×6 at 0.0000 0.6403 0.3396
O ×6 at 0.0000 0.6933 0.6645
Volume 60.6 Å³ per formula unit, formation energy -12.68 eV per formula unit
Same arrangement of atoms: YTmO3, DyInO3, DyGaO3, GdInO3

### Co2Y2O5
Space group P4/mmm (No. 123), 9 atoms in the conventional cell
Cell: a = 3.724 Å, c = 6.684 Å
Y ×1 at 0.0000 0.0000 0.0000
Y ×1 at 0.0000 0.0000 0.5000
Co ×2 at 0.5000 0.5000 0.1969
O ×4 at 0.5000 0.0000 0.2241
O ×1 at 0.5000 0.5000 0.5000
Volume 92.7 Å³ per formula unit, formation energy -21.95 eV per formula unit

### CoYO3
Space group P6_3/mmc (No. 194), 10 atoms in the conventional cell
Cell: a = 3.542 Å, c = 11.221 Å
Y ×2 at 0.0000 0.0000 0.0000
Co ×2 at 0.3333 0.6667 0.2500
O ×4 at 0.6667 0.3333 0.9146
O ×2 at 0.0000 0.0000 0.7500
Volume 61.0 Å³ per formula unit, formation energy -12.58 eV per formula unit
Same arrangement of atoms: TmAlO3, YMnO3, ErAlO3, YAlO3

### Co2Y2O7
Space group Fd-3m (No. 227), 88 atoms in the conventional cell, origin choice 2
Cell: a = 9.797 Å
Y ×16 at 0.7500 0.2500 0.5000
Co ×16 at 0.2500 0.2500 0.5000
O ×8 at 0.6250 0.1250 0.6250
O ×48 at 0.1250 0.9220 0.6250
Volume 117.6 Å³ per formula unit, formation energy -25.97 eV per formula unit
Same arrangement of atoms: Lu2Ti2O7, Y2W2O7, Tb2Pt2O7, Bi2Os2O7

### Co2Yb2O5
Space group P4/mmm (No. 123), 9 atoms in the conventional cell
Cell: a = 3.705 Å, c = 6.598 Å
Yb ×1 at 0.0000 0.0000 0.0000
Yb ×1 at 0.0000 0.0000 0.5000
Co ×2 at 0.5000 0.5000 0.1939
O ×4 at 0.5000 0.0000 0.2221
O ×1 at 0.5000 0.5000 0.5000
Volume 90.5 Å³ per formula unit, formation energy -19.89 eV per formula unit

### ZnCo2O5
Space group Pmmn (No. 59), 16 atoms in the conventional cell, origin choice 2
Cell: a = 2.835 Å, b = 11.368 Å, c = 4.882 Å
Zn ×2 at 0.7500 0.7500 0.6101
Co ×4 at 0.2500 0.6034 0.0716
O ×2 at 0.7500 0.2500 0.1158
O ×4 at 0.7500 0.5570 0.8394
O ×4 at 0.7500 0.8591 0.2931
Volume 78.7 Å³ per formula unit, formation energy -8.99 eV per formula unit